Crystal structures (computed, machine-learned potential, ±0.05 eV/atom)

RbMnP2O7
Space group P2_1/c (No. 14), 44 atoms in the conventional cell
Cell: a = 7.340 Å, b = 9.670 Å, c = 8.622 Å, β = 105.52 °
Rb ×4 at 0.8193 0.3126 0.9560; neighbours 11 O at 2.83–3.68 Å
Mn ×4 at 0.7641 0.6010 0.2420; neighbours 6 O at 1.90–2.19 Å
P ×4 at 0.5647 0.6319 0.8097; neighbours 4 O at 1.49–1.61 Å
P ×4 at 0.8677 0.9058 0.1682; neighbours 4 O at 1.48–1.60 Å
O ×4 at 0.6671 0.9500 0.1930; neighbours 2 P at 1.60 Å, 1 Rb at 3.21 Å
O ×4 at 0.9127 0.7374 0.7452; neighbours 1 P at 1.53 Å, 1 Mn at 1.90 Å, 2 Rb at 2.83–3.04 Å
O ×4 at 0.3633 0.5764 0.7645; neighbours 1 P at 1.52 Å, 1 Mn at 1.95 Å, 2 Rb at 3.04–3.24 Å
O ×4 at 0.8554 0.5911 0.4944; neighbours 1 P at 1.48 Å, 1 Mn at 2.10 Å, 1 Rb at 3.15 Å
O ×4 at 0.6759 0.6044 0.9786; neighbours 1 P at 1.49 Å, 1 Mn at 2.19 Å, 2 Rb at 3.04–3.68 Å
O ×4 at 0.0098 0.4951 0.7734; neighbours 1 P at 1.52 Å, 1 Mn at 1.94 Å, 2 Rb at 2.95–2.98 Å
O ×4 at 0.5543 0.7839 0.7556; neighbours 1 P at 1.54 Å, 1 Mn at 1.93 Å, 1 Rb at 2.87 Å
Volume 147.4 Å³ per formula unit, formation energy −2.488 eV/atom

---

Li7Mn5O12
Space group P-1 (No. 2), 48 atoms in the conventional cell
Cell: a = 6.754 Å, b = 8.021 Å, c = 8.570 Å, α = 104.34 °, β = 99.75 °, γ = 107.41 °
Li ×2 at 0.2337 0.4958 0.7557; neighbours 6 O at 1.96–2.48 Å
Li ×1 at 0.0000 0.5000 0.0000; neighbours 6 O at 2.09–2.14 Å
Li ×1 at 0.5000 0.5000 0.5000; neighbours 6 O at 2.09–2.11 Å
Li ×2 at 0.2466 0.0019 0.7500; neighbours 6 O at 2.02–2.17 Å
Li ×2 at 0.9207 0.1627 0.7454; neighbours 6 O at 1.97–2.19 Å
Li ×2 at 0.3974 0.1561 0.2487; neighbours 6 O at 1.99–2.48 Å
Li ×2 at 0.1709 0.1624 0.5100; neighbours 6 O at 2.02–2.37 Å
Li ×2 at 0.6692 0.1601 0.0026; neighbours 6 O at 2.05–2.38 Å
Mn ×1 at 0.5000 0.0000 0.5000; neighbours 6 O at 1.90–1.94 Å, 2 Mn at 2.79 Å
Mn ×1 at 0.0000 0.0000 0.0000; neighbours 6 O at 1.90–1.93 Å, 2 Mn at 2.81 Å
Mn ×2 at 0.1696 0.6704 0.5015; neighbours 6 O at 1.90–2.22 Å
Mn ×2 at 0.6748 0.6706 0.0053; neighbours 6 O at 1.86–2.21 Å
Mn ×2 at 0.4247 0.6730 0.2487; neighbours 6 O at 1.90–2.23 Å, 1 Mn at 2.79 Å
Mn ×2 at 0.9238 0.6697 0.7481; neighbours 6 O at 1.89–1.99 Å, 1 Mn at 2.81 Å
O ×2 at 0.0840 0.5716 0.2598; neighbours 3 Mn at 1.90–2.23 Å, 3 Li at 2.02–2.15 Å
O ×2 at 0.6193 0.5838 0.7591; neighbours 3 Mn at 1.97–1.99 Å, 3 Li at 2.09–2.48 Å
O ×2 at 0.3346 0.5795 0.0101; neighbours 3 Mn at 1.91–2.20 Å, 3 Li at 2.04–2.14 Å
O ×2 at 0.8303 0.5768 0.5127; neighbours 3 Mn at 1.89–2.22 Å, 3 Li at 2.10–2.16 Å
O ×2 at 0.2497 0.2578 0.7626; neighbours 2 Mn at 1.86–2.13 Å, 4 Li at 1.96–2.09 Å
O ×2 at 0.7860 0.2633 0.2622; neighbours 2 Mn at 1.89 Å, 4 Li at 2.02–2.48 Å
O ×2 at 0.9897 0.2377 0.0128; neighbours 3 Mn at 1.90–2.21 Å, 3 Li at 2.05–2.15 Å
O ×2 at 0.4936 0.2374 0.5090; neighbours 3 Mn at 1.90–2.20 Å, 3 Li at 2.08–2.11 Å
O ×2 at 0.9197 0.9069 0.7616; neighbours 2 Mn at 1.89–1.91 Å, 4 Li at 2.03–2.18 Å
O ×2 at 0.4215 0.9127 0.2623; neighbours 2 Mn at 1.90 Å, 4 Li at 2.04–2.19 Å
O ×2 at 0.7000 0.9125 0.9983; neighbours 2 Mn at 1.91–1.93 Å, 4 Li at 1.99–2.38 Å
O ×2 at 0.1984 0.9122 0.4983; neighbours 2 Mn at 1.90–1.94 Å, 4 Li at 1.97–2.37 Å
Volume 207.0 Å³ per formula unit, formation energy −2.179 eV/atom

---

Cu3DyMn4O12
Space group Im-3 (No. 204), 40 atoms in the conventional cell
Cell: a = 7.230 Å
Dy ×2 at 0.5000 0.5000 0.5000; neighbours 12 O at 2.51 Å
Mn ×8 at 0.7500 0.2500 0.7500; neighbours 6 O at 1.91 Å
Cu ×6 at 0.5000 0.0000 0.0000; neighbours 4 O at 1.95 Å
O ×24 at 0.8220 0.0000 0.7024; neighbours 2 Mn at 1.91 Å, 1 Cu at 1.95 Å, 1 Dy at 2.51 Å
Volume 189.0 Å³ per formula unit, formation energy −1.870 eV/atom

---

PrEuFeZrO6
Space group F-43m (No. 216), 40 atoms in the conventional cell
Cell: a = 8.000 Å
Pr ×4 at 0.5000 0.5000 0.0000; neighbours 12 O at 2.83 Å
Eu ×4 at 0.5000 0.0000 0.0000; neighbours 12 O at 2.83 Å
Zr ×4 at 0.2500 0.7500 0.2500; neighbours 6 O at 2.04 Å
Fe ×4 at 0.2500 0.7500 0.7500; neighbours 6 O at 1.96 Å
O ×24 at 0.4954 0.7500 0.7500; neighbours 1 Fe at 1.96 Å, 1 Zr at 2.04 Å, 2 Eu at 2.83 Å, 2 Pr at 2.83 Å
Volume 128.0 Å³ per formula unit, formation energy −3.081 eV/atom

---

MgV4O10
Space group Pm (No. 6), 15 atoms in the conventional cell
Cell: a = 5.260 Å, b = 3.129 Å, c = 12.255 Å, β = 90.44 °
Mg ×1 at 0.3453 0.5000 0.1304; neighbours 5 O at 1.99–2.11 Å
V ×1 at 0.3268 0.5000 0.3999; neighbours 4 O at 1.65–1.80 Å
V ×1 at 0.7041 0.5000 0.6414; neighbours 5 O at 1.65–2.09 Å
V ×1 at 0.8367 0.5000 0.0922; neighbours 4 O at 1.63–2.01 Å
V ×1 at 0.2131 0.5000 0.8439; neighbours 5 O at 1.64–2.01 Å
O ×1 at 0.1613 0.0000 0.4108; neighbours 2 V at 1.80 Å
O ×1 at 0.8478 0.0000 0.6134; neighbours 2 V at 1.77 Å
O ×1 at 0.5976 0.0000 0.0917; neighbours 2 V at 2.01 Å, 2 Mg at 2.11 Å
O ×1 at 0.3552 0.0000 0.8761; neighbours 2 V at 1.78 Å
O ×1 at 0.9992 0.5000 0.2064; neighbours 1 V at 1.63 Å, 1 Mg at 2.05 Å
O ×1 at 0.9378 0.5000 0.7797; neighbours 2 V at 1.64–2.09 Å
O ×1 at 0.4789 0.5000 0.2827; neighbours 1 V at 1.65 Å, 1 Mg at 1.99 Å
O ×1 at 0.4379 0.5000 0.7119; neighbours 2 V at 1.65–2.01 Å
O ×1 at 0.5473 0.5000 0.4987; neighbours 2 V at 1.67–1.93 Å
O ×1 at 0.0859 0.5000 0.9984; neighbours 2 V at 1.75–2.01 Å, 1 Mg at 2.11 Å
Volume 201.7 Å³ per formula unit, formation energy −2.278 eV/atom

---

SmPtGa3
Space group I-4m2 (No. 119), 10 atoms in the conventional cell
Cell: a = 4.105 Å, c = 10.778 Å
Sm ×2 at 0.5000 0.0000 0.2500; neighbours 12 Ga at 3.15–3.39 Å, 4 Pt at 3.39 Å, 4 Sm at 4.11 Å
Ga ×4 at 0.0000 0.5000 0.3625; neighbours 3 Ga at 2.43–2.53 Å, 2 Pt at 2.53 Å, 4 Sm at 3.15 Å
Ga ×2 at 0.5000 0.5000 0.5000; neighbours 4 Ga at 2.53 Å, 4 Pt at 2.90 Å, 4 Sm at 3.39 Å
Pt ×2 at 0.0000 0.0000 0.5000; neighbours 8 Ga at 2.53–2.90 Å, 4 Sm at 3.39 Å
Volume 90.8 Å³ per formula unit, formation energy −0.801 eV/atom


Crystal structures (±1.2 kcal/mol per atom)

### YAuGe
Space group P6_3mc (No. 186), 6 atoms in the conventional cell
Cell: a = 4.392 Å, c = 7.265 Å
Y ×2 at 0.0000 0.0000 0.5340; neighbours 6 Ge at 2.95–3.30 Å, 6 Au at 2.98–3.27 Å, 8 Y at 3.63–4.39 Å
Ge ×2 at 0.6667 0.3333 0.3254; neighbours 4 Au at 2.59–3.08 Å, 6 Y at 2.95–3.30 Å
Au ×2 at 0.3333 0.6667 0.2498; neighbours 4 Ge at 2.59–3.08 Å, 6 Y at 2.98–3.27 Å
Volume 60.7 Å³ per formula unit, formation energy -63 kcal/mol
Same arrangement of atoms: HoCuGe, CeZnIn, SmCuPb, UPdSb

---

### NaLi2FeCPO7
Space group P1 (No. 1), 52 atoms in the conventional cell
Cell: a = 6.433 Å, b = 8.505 Å, c = 10.052 Å, α = 84.92 °, β = 89.76 °, γ = 89.08 °
Na ×1 at 0.7287 0.0842 0.3859; neighbours 5 O at 2.13–2.51 Å
Na ×1 at 0.9877 0.2562 0.6326; neighbours 7 O at 2.30–2.98 Å
Na ×1 at 0.9967 0.2704 0.1348; neighbours 7 O at 2.23–2.98 Å
Na ×1 at 0.4859 0.7359 0.3660; neighbours 7 O at 2.30–3.03 Å
Li ×1 at 0.7368 0.1012 0.9019; neighbours 4 O at 1.91–2.21 Å
Li ×1 at 0.5155 0.2741 0.6391; neighbours 5 O at 2.08–2.16 Å
Li ×1 at 0.5169 0.2821 0.1269; neighbours 5 O at 1.99–2.16 Å
Li ×1 at 0.4941 0.7300 0.8667; neighbours 5 O at 2.09–2.32 Å
Li ×1 at 0.0191 0.7266 0.8682; neighbours 5 O at 2.10–2.30 Å
Li ×1 at 0.0178 0.7266 0.3669; neighbours 5 O at 2.03–2.32 Å
Li ×1 at 0.2619 0.8985 0.6095; neighbours 4 O at 1.94–2.18 Å
Li ×1 at 0.2397 0.8980 0.1003; neighbours 4 O at 1.90–2.17 Å
Fe ×1 at 0.2532 0.3342 0.8913; neighbours 6 O at 2.03–2.32 Å
Fe ×1 at 0.2636 0.3433 0.3945; neighbours 6 O at 2.03–2.41 Å
Fe ×1 at 0.7577 0.6604 0.6114; neighbours 6 O at 2.04–2.19 Å
Fe ×1 at 0.7476 0.6674 0.1032; neighbours 6 O at 2.03–2.24 Å
P ×1 at 0.7430 0.4081 0.8609; neighbours 4 O at 1.52–1.54 Å
P ×1 at 0.7566 0.4184 0.3627; neighbours 4 O at 1.52–1.54 Å
P ×1 at 0.2529 0.5903 0.6418; neighbours 4 O at 1.52–1.54 Å
P ×1 at 0.2493 0.5926 0.1337; neighbours 4 O at 1.52–1.54 Å
C ×1 at 0.2589 0.0364 0.8427; neighbours 3 O at 1.28 Å
C ×1 at 0.2523 0.0452 0.3394; neighbours 3 O at 1.28 Å
C ×1 at 0.7419 0.9456 0.6761; neighbours 3 O at 1.28–1.29 Å
C ×1 at 0.7411 0.9632 0.1442; neighbours 3 O at 1.27–1.30 Å
O ×1 at 0.7292 0.0871 0.7090; neighbours 1 C at 1.28 Å, 2 Li at 1.95–2.16 Å, 1 Na at 2.30 Å
O ×1 at 0.7275 0.1092 0.1632; neighbours 1 C at 1.27 Å, 1 Li at 1.99 Å, 2 Na at 2.23 Å
O ×1 at 0.2461 0.0682 0.9647; neighbours 1 C at 1.28 Å, 1 Li at 1.90 Å, 1 Fe at 2.32 Å, 1 Na at 2.98 Å
O ×1 at 0.2582 0.0650 0.4645; neighbours 1 C at 1.28 Å, 1 Li at 1.94 Å, 1 Fe at 2.41 Å, 1 Na at 2.98 Å
O ×1 at 0.2712 0.1531 0.7516; neighbours 1 C at 1.29 Å, 1 Li at 2.15 Å, 1 Fe at 2.18 Å, 1 Na at 2.30 Å
O ×1 at 0.2847 0.1666 0.2553; neighbours 1 C at 1.29 Å, 1 Fe at 2.14 Å, 1 Li at 2.16 Å, 1 Na at 2.34 Å
O ×1 at 0.9398 0.3085 0.8985; neighbours 1 P at 1.54 Å, 1 Fe at 2.03 Å, 1 Li at 2.21 Å, 2 Na at 2.40–2.76 Å
O ×1 at 0.5647 0.3020 0.9170; neighbours 1 P at 1.54 Å, 1 Fe at 2.03 Å, 2 Li at 2.04–2.12 Å
O ×1 at 0.9491 0.3107 0.3926; neighbours 1 P at 1.54 Å, 1 Fe at 2.05 Å, 3 Na at 2.42–2.66 Å
O ×1 at 0.5744 0.3254 0.4297; neighbours 1 P at 1.54 Å, 1 Fe at 2.03 Å, 1 Li at 2.14 Å, 1 Na at 2.34 Å
O ×1 at 0.7247 0.4317 0.7075; neighbours 1 P at 1.54 Å, 1 Li at 2.08 Å, 1 Fe at 2.11 Å, 1 Na at 2.40 Å
O ×1 at 0.2588 0.4296 0.5858; neighbours 1 P at 1.52 Å, 1 Fe at 2.12 Å, 1 Li at 2.14 Å, 1 Na at 2.32 Å
O ×1 at 0.7220 0.4413 0.2103; neighbours 1 P at 1.54 Å, 1 Fe at 2.13 Å, 1 Li at 2.13 Å, 1 Na at 2.43 Å
O ×1 at 0.2698 0.4325 0.0787; neighbours 1 P at 1.52 Å, 1 Li at 2.06 Å, 1 Fe at 2.13 Å, 1 Na at 2.29 Å
O ×1 at 0.7398 0.5670 0.9189; neighbours 1 P at 1.52 Å, 1 Fe at 2.11 Å, 2 Li at 2.12–2.30 Å
O ×1 at 0.2396 0.5670 0.7957; neighbours 1 P at 1.54 Å, 2 Li at 2.12–2.32 Å, 1 Fe at 2.12 Å
O ×1 at 0.7787 0.5790 0.4169; neighbours 1 P at 1.52 Å, 1 Li at 2.03 Å, 1 Fe at 2.13 Å, 1 Na at 2.32 Å
O ×1 at 0.2304 0.5699 0.2875; neighbours 1 P at 1.54 Å, 1 Li at 2.10 Å, 1 Fe at 2.13 Å, 1 Na at 2.37 Å
O ×1 at 0.4419 0.6918 0.5995; neighbours 1 P at 1.54 Å, 1 Fe at 2.05 Å, 1 Li at 2.10 Å, 1 Na at 2.36 Å
O ×1 at 0.0692 0.6946 0.5859; neighbours 1 P at 1.54 Å, 1 Fe at 2.04 Å, 2 Li at 2.18–2.22 Å
O ×1 at 0.4326 0.7019 0.0934; neighbours 1 P at 1.54 Å, 1 Fe at 2.04 Å, 2 Li at 2.07–2.30 Å, 1 Na at 2.80 Å
O ×1 at 0.0598 0.6891 0.0759; neighbours 1 P at 1.54 Å, 1 Fe at 2.03 Å, 2 Li at 2.10–2.17 Å
O ×1 at 0.7573 0.8268 0.7656; neighbours 1 C at 1.29 Å, 2 Li at 2.11 Å, 1 Fe at 2.19 Å
O ×1 at 0.7518 0.8564 0.2443; neighbours 1 C at 1.30 Å, 1 Fe at 2.24 Å, 2 Na at 2.30–2.51 Å, 1 Li at 2.32 Å
O ×1 at 0.7400 0.9140 0.5541; neighbours 1 C at 1.28 Å, 2 Na at 2.13–3.03 Å, 1 Fe at 2.18 Å
O ×1 at 0.7450 0.9182 0.0261; neighbours 1 C at 1.28 Å, 1 Li at 1.91 Å, 1 Fe at 2.20 Å
O ×1 at 0.2584 0.8940 0.8096; neighbours 1 C at 1.28 Å, 3 Li at 2.01–2.16 Å
O ×1 at 0.2162 0.9106 0.2970; neighbours 1 C at 1.28 Å, 2 Li at 1.99–2.11 Å, 1 Na at 2.33 Å
Volume 136.9 Å³ per formula unit, formation energy -661 kcal/mol

---

### MgAl3
Space group P6_3/mmc (No. 194), 8 atoms in the conventional cell
Cell: a = 5.844 Å, c = 4.768 Å
Mg ×2 at 0.3333 0.6667 0.7500; neighbours 12 Al at 2.92–2.95 Å
Al ×6 at 0.3242 0.1621 0.7500; neighbours 8 Al at 2.84–3.00 Å, 4 Mg at 2.92–2.95 Å
Volume 70.5 Å³ per formula unit, formation energy 2 kcal/mol
Same arrangement of atoms: TbEu3, Ac3Lu, Ho3Tm, Mn3Sn

---

### BeHoCu4
Space group P-6m2 (No. 187), 6 atoms in the conventional cell
Cell: a = 5.027 Å, c = 3.856 Å
Ho ×1 at 0.6667 0.3333 0.5000; neighbours 15 Cu at 2.90–3.17 Å, 3 Be at 2.90 Å, 2 Ho at 3.86 Å
Be ×1 at 0.0000 0.0000 0.5000; neighbours 6 Cu at 2.39 Å, 3 Ho at 2.90 Å
Cu ×1 at 0.3333 0.6667 0.5000; neighbours 6 Cu at 2.44 Å, 3 Ho at 2.90 Å
Cu ×3 at 0.6752 0.8376 0.0000; neighbours 2 Be at 2.39 Å, 6 Cu at 2.44–2.58 Å, 4 Ho at 3.17 Å
Volume 84.4 Å³ per formula unit, formation energy -19 kcal/mol

---

### La2Er3Ge3
Space group P6_3/mcm (No. 193), 16 atoms in the conventional cell
Cell: a = 8.636 Å, c = 6.549 Å
La ×4 at 0.3333 0.6667 0.5000; neighbours 6 Ge at 3.15 Å, 5 La at 3.27–4.99 Å, 6 Er at 3.73 Å
Er ×6 at 0.7599 0.0000 0.2500; neighbours 5 Ge at 2.90–3.50 Å, 6 Er at 3.59–3.88 Å, 4 La at 3.73 Å
Ge ×6 at 0.3833 0.0000 0.2500; neighbours 5 Er at 2.90–3.50 Å, 4 La at 3.15 Å
Volume 211.5 Å³ per formula unit, formation energy -143 kcal/mol

---

### Nb5Ir7
Space group Pmm2 (No. 25), 12 atoms in the conventional cell
Cell: a = 2.814 Å, b = 13.652 Å, c = 4.801 Å
Nb ×2 at 0.0000 0.3398 0.3069; neighbours 9 Ir at 2.70–2.83 Å, 6 Nb at 2.81–4.07 Å
Nb ×2 at 0.0000 0.1667 0.6730; neighbours 8 Ir at 2.75–2.80 Å, 10 Nb at 2.81–4.07 Å
Nb ×1 at 0.0000 0.0000 0.0472; neighbours 8 Ir at 2.74–2.82 Å, 10 Nb at 2.81–4.04 Å
Ir ×1 at 0.5000 0.0000 0.5378; neighbours 8 Nb at 2.74–2.82 Å, 4 Ir at 2.81–2.90 Å
Ir ×1 at 0.5000 0.5000 0.4903; neighbours 8 Ir at 2.73–2.84 Å, 4 Nb at 2.74 Å
Ir ×2 at 0.5000 0.3365 0.8190; neighbours 6 Nb at 2.73–2.83 Å, 6 Ir at 2.73–2.84 Å
Ir ×2 at 0.5000 0.1701 0.1749; neighbours 8 Nb at 2.78 Å, 4 Ir at 2.81–2.90 Å
Ir ×1 at 0.0000 0.5000 0.9773; neighbours 2 Nb at 2.70 Å, 10 Ir at 2.73–2.84 Å
Volume 184.4 Å³ per formula unit, formation energy -135 kcal/mol